## Crystal structure (computed, from a machine-learned potential, ±0.007 eV/atom)

### Cs
Space group I4/mmm (No. 139), 2 atoms in the conventional cell
Cell: a = 6.014 Å, c = 5.949 Å
Cs ×2 at 0.0000 0.0000 0.5000; neighbours 14 Cs at 5.19–6.01 Å
Volume 107.6 Å³ per formula unit, formation energy 0.000 eV/atom
Same arrangement of atoms: Sr